# Relaxed crystal structures (calculated, ±0.05 eV/atom)

CsC2NS2O4F6
Space group C2/c (No. 15), 128 atoms in the conventional cell
Cell: a = 22.143 Å, b = 6.889 Å, c = 13.421 Å, β = 93.17 °
Cs ×8 at 0.2310 0.3781 0.8470; neighbours 9 O at 3.03–3.83 Å, 1 N at 3.27 Å, 2 F at 3.70–3.89 Å
C ×8 at 0.4264 0.9306 0.8824; neighbours 3 F at 1.32 Å, 1 S at 1.84 Å
C ×8 at 0.0812 0.9584 0.8863; neighbours 3 F at 1.32 Å, 1 S at 1.84 Å
S ×8 at 0.3426 0.6377 0.0842; neighbours 2 O at 1.43 Å, 1 N at 1.57 Å, 1 C at 1.84 Å
S ×8 at 0.1514 0.3625 0.5907; neighbours 2 O at 1.43 Å, 1 N at 1.57 Å, 1 C at 1.84 Å
N ×8 at 0.1474 0.6683 0.9743; neighbours 2 S at 1.57 Å, 1 Cs at 3.27 Å
O ×8 at 0.3349 0.3062 0.3496; neighbours 1 S at 1.43 Å, 2 Cs at 3.16–3.21 Å
O ×8 at 0.1851 0.4643 0.1141; neighbours 1 S at 1.43 Å, 3 Cs at 3.03–3.83 Å
O ×8 at 0.3201 0.3122 0.6789; neighbours 1 S at 1.43 Å, 2 Cs at 3.11–3.21 Å
O ×8 at 0.1871 0.0157 0.9716; neighbours 1 S at 1.43 Å, 2 Cs at 3.04–3.19 Å
F ×8 at 0.4540 0.3265 0.6586; neighbours 1 C at 1.32 Å
F ×8 at 0.4441 0.9174 0.4365; neighbours 1 C at 1.32 Å
F ×8 at 0.0358 0.2849 0.5989; neighbours 1 C at 1.32 Å
F ×8 at 0.0572 0.9843 0.4693; neighbours 1 C at 1.32 Å
F ×8 at 0.0733 0.5239 0.2137; neighbours 1 C at 1.33 Å, 1 Cs at 3.89 Å
F ×8 at 0.0859 0.8896 0.3262; neighbours 1 C at 1.33 Å, 1 Cs at 3.70 Å
Volume 255.5 Å³ per formula unit, formation energy -1.452 eV/atom

U
Space group Fm-3m (No. 225), 4 atoms in the conventional cell
Cell: a = 4.475 Å
U ×4 at 0.0000 0.0000 0.0000; neighbours 18 U at 3.16–4.47 Å
Volume 22.4 Å³ per formula unit, formation energy 0.245 eV/atom

CaLaAg2
Space group Fm-3m (No. 225), 16 atoms in the conventional cell
Cell: a = 7.471 Å
Ca ×4 at 0.0000 0.0000 0.0000; neighbours 8 Ag at 3.23 Å, 6 La at 3.74 Å
La ×4 at 0.5000 0.5000 0.5000; neighbours 8 Ag at 3.23 Å, 6 Ca at 3.74 Å
Ag ×8 at 0.7500 0.7500 0.2500; neighbours 4 Ca at 3.23 Å, 4 La at 3.23 Å
Volume 104.2 Å³ per formula unit, formation energy -0.247 eV/atom

K9CeP4S16
Space group C2/c (No. 15), 120 atoms in the conventional cell
Cell: a = 20.085 Å, b = 9.721 Å, c = 17.433 Å, β = 115.91 °
K ×8 at 0.7616 0.7609 0.1276; neighbours 10 S at 3.26–3.95 Å
K ×8 at 0.7493 0.7600 0.3716; neighbours 8 S at 3.14–3.73 Å
K ×8 at 0.9189 0.9882 0.0231; neighbours 8 S at 3.10–3.42 Å
K ×8 at 0.5810 0.0134 0.1042; neighbours 8 S at 3.09–3.44 Å
K ×4 at 0.0000 0.7530 0.2500; neighbours 8 S at 3.21–3.27 Å
Ce ×4 at 0.0000 0.2531 0.2500; neighbours 8 S at 2.96–3.01 Å
P ×8 at 0.6289 0.5121 0.2106; neighbours 4 S at 2.02–2.05 Å
P ×8 at 0.1299 0.4949 0.4186; neighbours 4 S at 2.02–2.06 Å
S ×8 at 0.7598 0.5103 0.5064; neighbours 1 P at 2.02 Å, 5 K at 3.14–3.40 Å
S ×8 at 0.7391 0.5187 0.2453; neighbours 1 P at 2.02 Å, 5 K at 3.16–3.41 Å
S ×8 at 0.1072 0.0231 0.3152; neighbours 1 P at 2.05 Å, 1 Ce at 2.96 Å, 4 K at 3.10–3.48 Å
S ×8 at 0.1069 0.4840 0.2917; neighbours 1 P at 2.06 Å, 1 Ce at 2.97 Å, 4 K at 3.09–3.60 Å
S ×8 at 0.5742 0.6786 0.1388; neighbours 1 P at 2.05 Å, 1 Ce at 3.00 Å, 4 K at 3.31–3.94 Å
S ×8 at 0.9134 0.6641 0.0529; neighbours 1 P at 2.02 Å, 6 K at 3.20–3.92 Å
S ×8 at 0.9142 0.8414 0.3601; neighbours 1 P at 2.02 Å, 6 K at 3.21–3.95 Å
S ×8 at 0.0766 0.3269 0.4364; neighbours 1 P at 2.05 Å, 1 Ce at 3.01 Å, 4 K at 3.28–3.73 Å
Volume 765.4 Å³ per formula unit, formation energy -1.231 eV/atom